Crystal structures (computed, from a machine-learned potential, ±6 kJ/mol per atom)

### Na7Mg2Zr2SiP5O24
Space group P1 (No. 1), 123 atoms in the conventional cell
Cell: a = 8.960 Å, b = 8.963 Å, c = 21.745 Å, α = 89.89 °, β = 89.68 °, γ = 60.09 °
Na: neighbours 6 to 8 O at 2.29–3.04 Å
Mg: neighbours 6 O at 1.97–2.24 Å
Zr: neighbours 6 O at 1.95–2.20 Å
Si: neighbours 4 O at 1.58–1.67 Å
P: neighbours 4 O at 1.50–1.58 Å
O: neighbours 0 to 1 P at 1.50–1.58 Å, 0 to 1 Zr at 1.95–2.20 Å, 1 to 3 Na at 2.29–3.04 Å, 0 to 1 Si at 1.58–1.67 Å, 0 to 1 Mg at 1.97–2.24 Å
Volume 504.6 Å³ per formula unit, formation energy -11323 kJ/mol

### BaZr2SnO6
Space group P4/mmm (No. 123), 10 atoms in the conventional cell
Cell: a = 4.156 Å, c = 8.308 Å
Ba ×1 at 0.0000 0.0000 0.5000; neighbours 12 O at 2.94–2.95 Å
Zr ×2 at 0.5000 0.5000 0.7531; neighbours 6 O at 2.05–2.10 Å
Sn ×1 at 0.0000 0.0000 0.0000; neighbours 8 O at 2.92 Å
O ×4 at 0.5000 0.0000 0.7527; neighbours 2 Zr at 2.08 Å, 2 Sn at 2.92 Å, 2 Ba at 2.95 Å
O ×1 at 0.5000 0.5000 0.0000; neighbours 2 Zr at 2.05 Å
O ×1 at 0.5000 0.5000 0.5000; neighbours 2 Zr at 2.10 Å, 4 Ba at 2.94 Å
Volume 143.5 Å³ per formula unit, formation energy -3002 kJ/mol

### Ag2F3
Space group P-1 (No. 2), 10 atoms in the conventional cell
Cell: a = 5.506 Å, b = 5.891 Å, c = 5.952 Å, α = 92.02 °, β = 116.61 °, γ = 116.81 °
Ag ×2 at 0.2262 0.6146 0.3738; neighbours 5 F at 2.30–2.57 Å
Ag ×2 at 0.6905 0.8509 0.1421; neighbours 6 F at 2.05–2.60 Å
F ×2 at 0.2076 0.2467 0.5095; neighbours 4 Ag at 2.07–2.57 Å
F ×2 at 0.8174 0.6161 0.0196; neighbours 4 Ag at 2.05–2.60 Å
F ×2 at 0.5107 0.9428 0.7849; neighbours 3 Ag at 2.11–2.38 Å
Volume 73.5 Å³ per formula unit, formation energy -518 kJ/mol

### CeUPt8Au2
Space group R3m (No. 160), 36 atoms in the conventional cell
Cell: a = 5.288 Å, c = 25.908 Å
Ce ×3 at 0.3333 0.6667 0.6666; neighbours 12 Pt at 3.10–3.12 Å, 4 Au at 3.24 Å
U ×3 at 0.0000 0.0000 0.5000; neighbours 12 Pt at 3.08–3.10 Å, 4 Au at 3.22 Å
Pt ×9 at 0.1669 0.8331 0.3967; neighbours 6 Pt at 2.62–2.67 Å, 1 U at 3.08 Å, 3 Au at 3.09–3.13 Å, 2 Ce at 3.11 Å
Pt ×9 at 0.5011 0.4989 0.5619; neighbours 6 Pt at 2.63–2.66 Å, 3 Au at 3.07–3.10 Å, 2 U at 3.09 Å, 1 Ce at 3.12 Å
Pt ×3 at 0.3333 0.6667 0.4789; neighbours 6 Pt at 2.62–2.64 Å, 3 Au at 3.10 Å, 3 U at 3.10 Å
Pt ×3 at 0.6667 0.3333 0.6456; neighbours 6 Pt at 2.65–2.67 Å, 3 Ce at 3.10 Å, 3 Au at 3.10 Å
Au ×3 at 0.6667 0.3333 0.4588; neighbours 12 Pt at 3.07–3.10 Å, 3 U at 3.23 Å, 1 Ce at 3.25 Å
Au ×3 at 0.0000 0.0000 0.6243; neighbours 12 Pt at 3.10–3.13 Å, 1 U at 3.22 Å, 3 Ce at 3.24 Å
Volume 209.1 Å³ per formula unit, formation energy -782 kJ/mol

### Sr2YAlCr2O7
Space group Ima2 (No. 46), 52 atoms in the conventional cell
Cell: a = 21.911 Å, b = 5.603 Å, c = 5.455 Å
Sr ×8 at 0.8459 0.5205 0.0142; neighbours 9 O at 2.44–3.28 Å
Y ×4 at 0.5000 0.5000 0.0178; neighbours 8 O at 2.30–2.62 Å
Al ×4 at 0.7500 0.0743 0.9884; neighbours 4 O at 1.75–1.79 Å
Cr ×8 at 0.5692 0.4994 0.5215; neighbours 5 O at 1.96–2.42 Å
O ×4 at 0.7500 0.3378 0.1731; neighbours 2 Al at 1.79 Å, 2 Sr at 2.49 Å
O ×8 at 0.9354 0.7295 0.2507; neighbours 2 Cr at 1.96 Å, 2 Y at 2.30–2.54 Å, 2 Sr at 2.62–2.81 Å
O ×8 at 0.9311 0.2721 0.7945; neighbours 2 Cr at 1.96 Å, 2 Y at 2.32–2.62 Å, 2 Sr at 2.62–2.92 Å
O ×8 at 0.8213 0.9443 0.0396; neighbours 1 Al at 1.75 Å, 1 Cr at 2.42 Å, 4 Sr at 2.44–3.28 Å
Volume 167.4 Å³ per formula unit, formation energy -3764 kJ/mol

### ZnC2
Space group Pn-3m (No. 224), 12 atoms in the conventional cell, origin choice 2
Cell: a = 6.418 Å
Zn ×4 at 0.0000 0.0000 0.0000; neighbours 2 C at 1.86 Å
C ×8 at 0.8328 0.8328 0.8328; neighbours 3 C at 1.50 Å, 1 Zn at 1.86 Å
Volume 66.1 Å³ per formula unit, formation energy 357 kJ/mol

### YCoSi
Space group Pnma (No. 62), 12 atoms in the conventional cell
Cell: a = 6.810 Å, b = 4.125 Å, c = 7.174 Å
Y ×4 at 0.9921 0.7500 0.1929; neighbours 6 Co at 2.87–3.33 Å, 6 Si at 2.90–3.20 Å, 6 Y at 3.45–4.12 Å
Co ×4 at 0.1495 0.7500 0.5636; neighbours 4 Si at 2.39–2.62 Å, 6 Y at 2.87–3.33 Å, 2 Co at 3.04 Å
Si ×4 at 0.3010 0.7500 0.8990; neighbours 4 Co at 2.39–2.62 Å, 6 Y at 2.90–3.20 Å
Volume 50.4 Å³ per formula unit, formation energy -220 kJ/mol

### Sr8Fe5Re5O28
Space group P1 (No. 1), 46 atoms in the conventional cell
Cell: a = 5.510 Å, b = 5.511 Å, c = 25.090 Å, α = 89.97 °, β = 89.95 °, γ = 89.15 °
Sr ×1 at 0.5039 0.0066 0.7373; neighbours 12 O at 2.55–3.26 Å
Sr ×1 at 0.9931 0.4958 0.7372; neighbours 12 O at 2.56–3.26 Å
Sr ×1 at 0.4950 0.9920 0.2628; neighbours 12 O at 2.57–3.27 Å
Sr ×1 at 0.0058 0.5029 0.2626; neighbours 12 O at 2.54–3.26 Å
Sr ×1 at 0.5005 0.0001 0.5785; neighbours 12 O at 2.56–3.02 Å
Sr ×1 at 0.0025 0.5024 0.5784; neighbours 12 O at 2.58–3.04 Å
Sr ×1 at 0.5007 0.0014 0.4214; neighbours 12 O at 2.56–3.05 Å
Sr ×1 at 0.9987 0.4991 0.4217; neighbours 12 O at 2.56–3.01 Å
Fe ×1 at 0.9982 0.0011 0.8162; neighbours 5 O at 1.99–2.29 Å
Fe ×1 at 0.0012 0.9979 0.1838; neighbours 5 O at 1.99–2.29 Å
Fe ×1 at 0.5007 0.5002 0.6538; neighbours 6 O at 1.95–2.13 Å
Fe ×1 at 0.4994 0.5001 0.3462; neighbours 6 O at 1.95–2.13 Å
Fe ×1 at 0.0003 0.0006 0.5000; neighbours 6 O at 1.98–2.04 Å
Re ×1 at 0.4924 0.5070 0.8108; neighbours 5 O at 1.76–1.95 Å
Re ×1 at 0.5070 0.4921 0.1892; neighbours 5 O at 1.76–1.95 Å
Re ×1 at 0.0014 0.9995 0.6576; neighbours 6 O at 1.91–1.96 Å
Re ×1 at 0.9988 0.0007 0.3424; neighbours 6 O at 1.91–1.96 Å
Re ×1 at 0.5003 0.5005 0.5000; neighbours 6 O at 1.93–1.95 Å
O ×1 at 0.2840 0.7149 0.8392; neighbours 1 Re at 1.76 Å, 1 Fe at 2.29 Å, 2 Sr at 3.26 Å
O ×1 at 0.7289 0.2704 0.8137; neighbours 1 Re at 1.83 Å, 1 Fe at 2.08 Å, 2 Sr at 2.72 Å
O ×1 at 0.2536 0.2499 0.8073; neighbours 1 Re at 1.95 Å, 1 Fe at 1.99 Å, 2 Sr at 2.59–2.63 Å
O ×1 at 0.7494 0.7457 0.8074; neighbours 1 Re at 1.95 Å, 1 Fe at 1.99 Å, 2 Sr at 2.60–2.63 Å
O ×1 at 0.7156 0.2843 0.1608; neighbours 1 Re at 1.76 Å, 1 Fe at 2.29 Å, 2 Sr at 3.26 Å
O ×1 at 0.2705 0.7287 0.1863; neighbours 1 Re at 1.83 Å, 1 Fe at 2.08 Å, 2 Sr at 2.72 Å
O ×1 at 0.7458 0.7492 0.1927; neighbours 1 Re at 1.95 Å, 1 Fe at 1.99 Å, 2 Sr at 2.60–2.63 Å
O ×1 at 0.2501 0.2534 0.1925; neighbours 1 Re at 1.95 Å, 1 Fe at 1.99 Å, 2 Sr at 2.60–2.64 Å
O ×1 at 0.0380 0.9617 0.7327; neighbours 1 Re at 1.91 Å, 1 Fe at 2.12 Å, 4 Sr at 2.59–2.95 Å
O ×1 at 0.9621 0.0379 0.2673; neighbours 1 Re at 1.91 Å, 1 Fe at 2.12 Å, 4 Sr at 2.58–2.96 Å
O ×1 at 0.4550 0.5451 0.7377; neighbours 1 Re at 1.86 Å, 1 Fe at 2.13 Å, 4 Sr at 2.56–2.98 Å
O ×1 at 0.5444 0.4543 0.2623; neighbours 1 Re at 1.86 Å, 1 Fe at 2.13 Å, 4 Sr at 2.56–2.98 Å
O ×1 at 0.2496 0.7534 0.6456; neighbours 1 Re at 1.94 Å, 1 Fe at 1.96 Å, 4 Sr at 2.58–3.06 Å
O ×1 at 0.7503 0.2486 0.6700; neighbours 1 Re at 1.96 Å, 1 Fe at 1.98 Å, 4 Sr at 2.55–3.04 Å
O ×1 at 0.2446 0.2477 0.6568; neighbours 1 Re at 1.93 Å, 1 Fe at 2.00 Å, 4 Sr at 2.75–2.80 Å
O ×1 at 0.7550 0.7541 0.6567; neighbours 1 Re at 1.93 Å, 1 Fe at 2.00 Å, 4 Sr at 2.75–2.81 Å
O ×1 at 0.7559 0.2521 0.3543; neighbours 1 Re at 1.94 Å, 1 Fe at 1.96 Å, 4 Sr at 2.56–3.08 Å
O ×1 at 0.2450 0.7467 0.3301; neighbours 1 Re at 1.96 Å, 1 Fe at 1.98 Å, 4 Sr at 2.54–3.05 Å
O ×1 at 0.7501 0.7580 0.3432; neighbours 1 Re at 1.93 Å, 1 Fe at 2.00 Å, 4 Sr at 2.73–2.83 Å
O ×1 at 0.2507 0.2405 0.3433; neighbours 1 Re at 1.93 Å, 1 Fe at 2.00 Å, 4 Sr at 2.73–2.82 Å
O ×1 at 0.9648 0.0365 0.5807; neighbours 1 Re at 1.95 Å, 1 Fe at 2.04 Å, 4 Sr at 2.57–2.96 Å
O ×1 at 0.0354 0.9641 0.4193; neighbours 1 Re at 1.95 Å, 1 Fe at 2.04 Å, 4 Sr at 2.57–2.95 Å
O ×1 at 0.5357 0.4643 0.5770; neighbours 1 Fe at 1.95 Å, 1 Re at 1.95 Å, 4 Sr at 2.57–2.96 Å
O ×1 at 0.4646 0.5362 0.4230; neighbours 1 Fe at 1.95 Å, 1 Re at 1.95 Å, 4 Sr at 2.57–2.95 Å
O ×1 at 0.2582 0.7523 0.5110; neighbours 1 Re at 1.93 Å, 1 Fe at 1.98 Å, 4 Sr at 2.56–3.01 Å
O ×1 at 0.7423 0.2487 0.4890; neighbours 1 Re at 1.93 Å, 1 Fe at 1.98 Å, 4 Sr at 2.56–3.02 Å
O ×1 at 0.2483 0.2590 0.5000; neighbours 1 Re at 1.94 Å, 1 Fe at 1.99 Å, 4 Sr at 2.73–2.79 Å
O ×1 at 0.7522 0.7419 0.5001; neighbours 1 Re at 1.94 Å, 1 Fe at 1.99 Å, 4 Sr at 2.73–2.79 Å
Volume 761.9 Å³ per formula unit, formation energy -9779 kJ/mol